Na5CrO4 polymorphs (calculated, machine-learned potential, ±1.5 kcal/mol)

1) P2/c, 140.6 Å³ per formula unit, energy above the lowest 0.3 kcal/mol; a = 7.221 Å, b = 5.289 Å, c = 9.938 Å, β = 132.2 °
   Na: 4 O at 2.26–2.44 Å
   Cr: 4 O at 1.90–1.91 Å
   O: 1 Cr at 1.90–1.91 Å, 5 Na at 2.26–2.44 Å
2) Pbca, 137.3 Å³ per formula unit, energy above the lowest 1.8 kcal/mol; a = 5.925 Å, b = 17.619 Å, c = 10.523 Å
   Na: 4 to 5 O at 2.21–2.89 Å
   Cr: 4 O at 1.87–1.92 Å
   O: 1 Cr at 1.87–1.92 Å, 5 to 6 Na at 2.21–2.89 Å
3) Pbca, 139.8 Å³ per formula unit, energy above the lowest 0.0 kcal/mol; a = 10.237 Å, b = 10.544 Å, c = 10.362 Å
   Na: 4 O at 2.25–2.43 Å
   Cr: 4 O at 1.90–1.93 Å
   O: 1 Cr at 1.90–1.93 Å, 5 Na at 2.25–2.43 Å